## Reaction energies between solids at 0 K (calculated)

3 MgSe + Sc2Te3 → 3 MgTe + Sc2Se3
Formation energies (eV): MgSe -3.044; Sc2Te3 -7.156; MgTe -2.151; Sc2Se3 -9.849.
ΔE = 3×(-2.151) + 1×(-9.849) − 3×(-3.044) − 1×(-7.156) ≈ -0.01 ± 0.3 eV

MgO + BaS → MgS + BaO
Formation energies (eV): MgO -6.257; BaS -4.907; MgS -3.491; BaO -5.729.
ΔE = 1×(-3.491) + 1×(-5.729) − 1×(-6.257) − 1×(-4.907) ≈ 1.94 ± 0.09 eV

LaN + LuCl3 → LaCl3 + LuN
Formation energies (eV): LaN -2.8215; LuCl3 -9.8794; LaCl3 -11.1479; LuN -4.0072.
ΔE = 1×(-11.1479) + 1×(-4.0072) − 1×(-2.8215) − 1×(-9.8794) ≈ -2.45 ± 0.2 eV

* * *

## Lowest-energy products of mixtures of solids, 0 K

MgSe + Ru: no products of lower energy found

AgBr + K → Ag + KBr
Formation energies (eV): AgBr -0.97; K 0.00; Ag 0.00; KBr -4.01.
ΔE = 1×(0.00) + 1×(-4.01) − 1×(-0.97) − 1×(0.00) = -3.04 ± 0.06 eV

BaCl2 + BCl3: no products of lower energy found

2 CeSe2 + Sn → Ce2Se3 + SnSe
Formation energies (eV): CeSe2 -5.895; Sn 0.000; Ce2Se3 -11.249; SnSe -0.991.
ΔE = 1×(-11.249) + 1×(-0.991) − 2×(-5.895) − 1×(0.000) ≈ -0.45 ± 0.3 eV

* * *

## Reaction energies between solids at 0 K

3 MgSe + Cd3N2 = Mg3N2 + 3 CdSe
Formation energies (kcal/mol): MgSe -70.2; Cd3N2 54.6; Mg3N2 -104.6; CdSe -34.7.
ΔE = 1×(-104.6) + 3×(-34.7) − 3×(-70.2) − 1×(54.6) ≈ -53 ± 9 kcal/mol

2 CdI2 + ZrS2 = 2 CdS + ZrI4
Formation energies (kcal/mol): CdI2 -49; ZrS2 -121; CdS -37; ZrI4 -119.
ΔE = 2×(-37) + 1×(-119) − 2×(-49) − 1×(-121) = 26 ± 5 kcal/mol

Ag2S + SrTe = Ag2Te + SrS
Formation energies (kcal/mol): Ag2S -7.1; SrTe -93.2; Ag2Te -7.9; SrS -114.6.
ΔE = 1×(-7.9) + 1×(-114.6) − 1×(-7.1) − 1×(-93.2) ≈ -22 ± 3 kcal/mol

3 BaSe + 2 LuF3 = 3 BaF2 + Lu2Se3
Formation energies (kcal/mol): BaSe -110.4; LuF3 -402.3; BaF2 -290.1; Lu2Se3 -244.4.
ΔE = 3×(-290.1) + 1×(-244.4) − 3×(-110.4) − 2×(-402.3) ≈ 21 ± 10 kcal/mol

Na2Se + K2Te = Na2Te + K2Se
Formation energies (kcal/mol): Na2Se -88; K2Te -82; Na2Te -77; K2Se -89.
ΔE = 1×(-77) + 1×(-89) − 1×(-88) − 1×(-82) = 4 ± 4 kcal/mol

2 ZnF2 + HfSe2 = 2 ZnSe + HfF4
Formation energies (kcal/mol): ZnF2 -185; HfSe2 -106; ZnSe -43; HfF4 -464.
ΔE = 2×(-43) + 1×(-464) − 2×(-185) − 1×(-106) = -74 ± 6 kcal/mol

3 Rb2S + Y2O3 = 3 Rb2O + Y2S3
Formation energies (kcal/mol): Rb2S -83.8; Y2O3 -459.8; Rb2O -77.4; Y2S3 -280.9.
ΔE = 3×(-77.4) + 1×(-280.9) − 3×(-83.8) − 1×(-459.8) ≈ 198 ± 7 kcal/mol

2 La2O3 + 3 ZrCl4 = 4 LaCl3 + 3 ZrO2
Formation energies (kcal/mol): La2O3 -428.3; ZrCl4 -236.2; LaCl3 -257.1; ZrO2 -262.9.
ΔE = 4×(-257.1) + 3×(-262.9) − 2×(-428.3) − 3×(-236.2) ≈ -252 ± 10 kcal/mol

CaS + ZnBr2 = CaBr2 + ZnS
Formation energies (kcal/mol): CaS -113.6; ZnBr2 -76.6; CaBr2 -160.6; ZnS -48.3.
ΔE = 1×(-160.6) + 1×(-48.3) − 1×(-113.6) − 1×(-76.6) ≈ -19 ± 3 kcal/mol

6 RbF + Ga2O3 = 3 Rb2O + 2 GaF3
Formation energies (kcal/mol): RbF -133.26; Ga2O3 -262.62; Rb2O -77.43; GaF3 -271.30.
ΔE = 3×(-77.43) + 2×(-271.30) − 6×(-133.26) − 1×(-262.62) ≈ 287 ± 7 kcal/mol

* * *

## Bond lengths by coordination number

bond   neighbours  average length, median (Å)  average length, middle 80% (Å)  crystals  example
Mg–Se  2           2.85                        2.82–2.88                       16        MgMoW2Se4S2
Mg–Se  4           2.56                        2.53–2.71                       60        MgCe2Se4
Mg–Se  5           2.66                        2.64–2.73                       6         MgLuSe3
Mg–Se  6           2.71                        2.69–2.77                       46        MgEu2Se4